Ternary oxides from CaO and oxides of group 13 (calculated, ±0.12 eV)

element,reaction,energy per formula unit of product (eV)
B,B2O3 + CaO ⟶ CaB2O4,-1.43
Al,Al2O3 + CaO ⟶ CaAl2O4,-0.30
Ga,Ga2O3 + CaO ⟶ CaGa2O4,-0.33
In,In2O3 + CaO ⟶ CaIn2O4,-0.03
Tl,Tl2O3 + CaO ⟶ Tl2CaO4,-0.17

* * *

Ternary oxides from CaO and oxides of group 13 (±5 kcal/mol)

element	reaction	energy per formula unit of product (kcal/mol)
B	2 B2O3 + CaO ⟶ CaB4O7	-44
Al	2 Al2O3 + CaO ⟶ CaAl4O7	-4
Ga	2 Ga2O3 + CaO ⟶ CaGa4O7	-8

* * *

Ternary nitrides from Ca3N2 and nitrides of group 13 (±6 kcal/mol)

B: reaction BN + Ca3N2 -> Ca3BN3; energy per formula unit of product -29 kcal/mol; change in volume -2.5 %. Al: reaction AlN + Ca3N2 -> Ca3AlN3; energy per formula unit of product -9 kcal/mol; change in volume -10.6 %. Ga: reaction GaN + Ca3N2 -> Ca3GaN3; energy per formula unit of product -12 kcal/mol; change in volume -3.2 %.

* * *

Ternary nitrides from Mn3N2 and nitrides of the alkaline earth metals (±4 kcal/mol)

element  reaction                     energy per formula unit of product (kcal/mol)
Mg       Mg3N2 + 2 Mn3N2 ⟶ 3 MgMn2N2  5
Ca       Ca3N2 + 2 Mn3N2 ⟶ 3 CaMn2N2  1
Sr       Sr3N2 + 2 Mn3N2 ⟶ 3 SrMn2N2  -9